# Relaxed crystal structures (computed, ±5 kJ/mol per atom)

### Tb20Rh19In40
Space group P-4m2 (No. 115), 79 atoms in the conventional cell
Cell: a = 13.413 Å, c = 9.188 Å
Tb ×8 at 0.2052 0.2993 0.2649; neighbours 4 Rh at 3.00–3.47 Å, 10 In at 3.15–3.71 Å, 4 Tb at 3.96–4.67 Å
Tb ×2 at 0.0000 0.5000 0.3650; neighbours 4 Rh at 2.98–3.03 Å, 8 In at 3.28–3.36 Å, 6 Tb at 3.96–4.82 Å
Tb ×4 at 0.2769 0.5000 0.7668; neighbours 4 Rh at 2.93–3.68 Å, 9 In at 3.07–3.37 Å, 3 Tb at 3.77–3.98 Å
Tb ×4 at 0.0000 0.2208 0.7627; neighbours 5 Rh at 2.94–3.82 Å, 9 In at 3.08–3.40 Å, 3 Tb at 3.81–4.03 Å
Tb ×2 at 0.0000 0.5000 0.8401; neighbours 4 Rh at 3.05 Å, 8 In at 3.26–3.39 Å, 6 Tb at 3.77–4.82 Å
In ×4 at 0.6148 0.5000 0.2372; neighbours 2 Rh at 2.67 Å, 6 In at 2.97–3.19 Å, 4 Tb at 3.37–3.62 Å
In ×4 at 0.0000 0.8851 0.2417; neighbours 3 Rh at 2.66–2.83 Å, 6 In at 3.02–3.18 Å, 4 Tb at 3.34–3.71 Å
In ×4 at 0.1401 0.1401 0.5000; neighbours 3 Rh at 2.66–2.80 Å, 4 In at 3.05–3.17 Å, 4 Tb at 3.16–3.25 Å
In ×4 at 0.3717 0.3717 0.5000; neighbours 2 Rh at 2.76 Å, 6 In at 2.97–3.44 Å, 4 Tb at 3.25 Å
In ×8 at 0.1330 0.3673 0.5931; neighbours 3 Rh at 2.75–2.85 Å, 6 Tb at 3.07–3.39 Å, 2 In at 3.17–3.31 Å
In ×4 at 0.6498 0.6498 0.0000; neighbours 3 Rh at 2.75–2.84 Å, 4 In at 3.00–3.28 Å, 4 Tb at 3.10–3.19 Å
In ×4 at 0.8512 0.8512 0.0000; neighbours 3 Rh at 2.75–2.82 Å, 4 In at 3.02–3.27 Å, 4 Tb at 3.11–3.25 Å
In ×4 at 0.8316 0.5000 0.0956; neighbours 3 Rh at 2.79–2.96 Å, 5 Tb at 3.15–3.35 Å, 5 In at 3.19–3.28 Å
In ×4 at 0.0000 0.6699 0.0964; neighbours 3 Rh at 2.79–2.90 Å, 5 In at 3.18–3.27 Å, 5 Tb at 3.19–3.40 Å
Rh ×4 at 0.7759 0.5000 0.4077; neighbours 6 In at 2.67–2.96 Å, 4 Tb at 3.00–3.38 Å
Rh ×4 at 0.0000 0.7203 0.4036; neighbours 6 In at 2.66–2.90 Å, 4 Tb at 2.98–3.39 Å
Rh ×8 at 0.3413 0.1576 0.1008; neighbours 5 In at 2.75–2.85 Å, 5 Tb at 2.93–3.47 Å
Rh ×1 at 0.5000 0.5000 0.0000; neighbours 8 In at 2.67–2.84 Å, 4 Tb at 3.68 Å
Rh ×1 at 0.0000 0.0000 0.0000; neighbours 8 In at 2.70–2.82 Å, 4 Tb at 3.68 Å
Rh ×1 at 0.0000 0.0000 0.5000; neighbours 8 In at 2.66–2.83 Å, 4 Tb at 3.82 Å
Volume 1653.1 Å³ per formula unit, formation energy −5594 kJ/mol

### SrNiSn2
Space group Cmcm (No. 63), 16 atoms in the conventional cell
Cell: a = 4.540 Å, b = 18.643 Å, c = 4.499 Å
Sr ×4 at 0.5000 0.6097 0.7500; neighbours 10 Sn at 3.41–3.68 Å, 5 Ni at 3.46–3.91 Å, 6 Sr at 4.50–4.67 Å
Ni ×4 at 0.0000 0.6804 0.2500; neighbours 5 Sn at 2.51–2.62 Å, 5 Sr at 3.46–3.91 Å
Sn ×4 at 0.0000 0.5459 0.2500; neighbours 1 Ni at 2.51 Å, 2 Sn at 2.83 Å, 6 Sr at 3.41–3.68 Å
Sn ×4 at 0.0000 0.7495 0.7500; neighbours 4 Ni at 2.59–2.62 Å, 4 Sn at 3.20 Å, 4 Sr at 3.46 Å
Volume 95.2 Å³ per formula unit, formation energy −217 kJ/mol

### LiMgCr3Se2S4O24
Space group P1 (No. 1), 35 atoms in the conventional cell
Cell: a = 8.223 Å, b = 8.242 Å, c = 8.795 Å, α = 62.33 °, β = 62.64 °, γ = 60.73 °
Li ×1 at 0.5854 0.2391 0.3584; neighbours 4 O at 1.94–2.06 Å
Mg ×1 at 0.8521 0.8462 0.4382; neighbours 6 O at 1.99–2.15 Å
Cr ×1 at 0.6497 0.6480 0.0686; neighbours 6 O at 1.93–2.01 Å
Cr ×1 at 0.3531 0.3501 0.9335; neighbours 6 O at 1.94–1.98 Å
Cr ×1 at 0.1570 0.1520 0.5464; neighbours 6 O at 1.94–2.01 Å
Se ×1 at 0.7495 0.4607 0.7479; neighbours 4 O at 1.61–1.64 Å
Se ×1 at 0.0425 0.7490 0.7528; neighbours 4 O at 1.61–1.64 Å
S ×1 at 0.5222 0.9597 0.2572; neighbours 4 O at 1.46–1.48 Å
S ×1 at 0.9617 0.2594 0.2499; neighbours 4 O at 1.45–1.50 Å
S ×1 at 0.2599 0.5331 0.2445; neighbours 4 O at 1.44–1.51 Å
S ×1 at 0.4607 0.0417 0.7447; neighbours 4 O at 1.46 Å
O ×1 at 0.8892 0.7024 0.9549; neighbours 1 Se at 1.64 Å, 1 Cr at 1.93 Å
O ×1 at 0.5164 0.8816 0.9000; neighbours 1 S at 1.46 Å, 1 Cr at 1.97 Å
O ×1 at 0.6580 0.0025 0.2858; neighbours 1 S at 1.47 Å, 1 Li at 2.06 Å, 1 Mg at 2.09 Å
O ×1 at 0.3418 0.9673 0.4109; neighbours 1 S at 1.48 Å, 1 Cr at 1.95 Å
O ×1 at 0.0082 0.9788 0.7005; neighbours 1 Se at 1.63 Å, 1 Cr at 1.94 Å
O ×1 at 0.6919 0.6699 0.5984; neighbours 1 Se at 1.61 Å, 1 Mg at 2.02 Å
O ×1 at 0.7111 0.4763 0.9416; neighbours 1 Se at 1.64 Å, 1 Cr at 1.94 Å
O ×1 at 0.6103 0.7632 0.2422; neighbours 1 S at 1.46 Å, 1 Cr at 1.98 Å
O ×1 at 0.9808 0.3285 0.6904; neighbours 1 Se at 1.63 Å, 1 Cr at 1.94 Å
O ×1 at 0.2644 0.6086 0.7631; neighbours 1 Se at 1.63 Å, 1 Cr at 1.96 Å
O ×1 at 0.6202 0.3386 0.7853; neighbours 1 Se at 1.63 Å, 1 Cr at 1.95 Å
O ×1 at 0.0034 0.7075 0.6134; neighbours 1 Se at 1.61 Å, 1 Mg at 1.99 Å
O ×1 at 0.9947 0.2901 0.3839; neighbours 1 S at 1.47 Å, 1 Cr at 1.97 Å
O ×1 at 0.3927 0.6179 0.2237; neighbours 1 S at 1.47 Å, 1 Cr at 1.98 Å
O ×1 at 0.7578 0.3919 0.2444; neighbours 1 S at 1.50 Å, 1 Li at 1.97 Å, 1 Cr at 2.01 Å
O ×1 at 0.0591 0.6555 0.2978; neighbours 1 S at 1.44 Å, 1 Mg at 2.04 Å
O ×1 at 0.3675 0.2300 0.7795; neighbours 1 S at 1.47 Å, 1 Cr at 1.95 Å
O ×1 at 0.3090 0.5014 0.0761; neighbours 1 S at 1.46 Å, 1 Cr at 1.96 Å
O ×1 at 0.3052 0.3368 0.3863; neighbours 1 S at 1.51 Å, 1 Li at 1.97 Å, 1 Cr at 2.01 Å
O ×1 at 0.9734 0.0610 0.2993; neighbours 1 S at 1.45 Å, 1 Mg at 2.05 Å
O ×1 at 0.6325 0.0494 0.5845; neighbours 1 S at 1.47 Å, 1 Li at 1.94 Å, 1 Mg at 2.15 Å
O ×1 at 0.3186 0.0121 0.7120; neighbours 1 S at 1.47 Å, 1 Cr at 1.98 Å
O ×1 at 0.4751 0.1008 0.0918; neighbours 1 S at 1.46 Å, 1 Cr at 1.94 Å
O ×1 at 0.0962 0.3156 0.0717; neighbours 1 S at 1.46 Å, 1 Cr at 1.98 Å
Volume 439.2 Å³ per formula unit, formation energy −5769 kJ/mol

### Mg6WCo
Space group Pm (No. 6), 8 atoms in the conventional cell
Cell: a = 5.870 Å, b = 4.447 Å, c = 6.034 Å, β = 109.47 °
Mg ×1 at 0.0531 0.0000 0.3495; neighbours 9 Mg at 2.91–3.21 Å, 2 W at 2.92–2.98 Å, 1 Co at 3.03 Å
Mg ×1 at 0.3183 0.0000 0.8822; neighbours 2 Co at 2.76–3.14 Å, 9 Mg at 2.86–3.24 Å, 2 W at 3.01–3.68 Å
Mg ×1 at 0.7094 0.5000 0.1216; neighbours 9 Mg at 2.85–3.45 Å, 2 Co at 2.93 Å, 2 W at 3.06 Å
Mg ×1 at 0.9092 0.5000 0.6448; neighbours 2 Co at 2.73 Å, 9 Mg at 2.75–3.45 Å, 2 W at 2.99 Å
Mg ×1 at 0.4353 0.5000 0.6286; neighbours 8 Mg at 2.75–3.21 Å, 2 W at 2.86 Å, 2 Co at 2.94 Å
Mg ×1 at 0.2302 0.5000 0.1405; neighbours 8 Mg at 2.79–3.02 Å, 2 W at 3.08 Å
Co ×1 at 0.7675 0.0000 0.8276; neighbours 1 W at 2.42 Å, 9 Mg at 2.73–3.14 Å
W ×1 at 0.5772 0.0000 0.4052; neighbours 1 Co at 2.42 Å, 12 Mg at 2.86–3.68 Å
Volume 148.5 Å³ per formula unit, formation energy 261 kJ/mol

### Ca12Al14O33
Space group P1 (No. 1), 59 atoms in the conventional cell
Cell: a = 10.339 Å, b = 10.340 Å, c = 10.342 Å, α = 109.27 °, β = 109.89 °, γ = 109.25 °
Ca ×1 at 0.4463 0.7484 0.6938; neighbours 5 O at 2.14–2.47 Å
Ca ×1 at 0.7556 0.6122 0.3624; neighbours 6 O at 2.31–2.56 Å
Ca ×1 at 0.1372 0.3912 0.2498; neighbours 6 O at 2.31–2.56 Å
Ca ×1 at 0.7482 0.1292 0.8867; neighbours 6 O at 2.35–2.49 Å
Ca ×1 at 0.3599 0.1071 0.7451; neighbours 6 O at 2.31–2.54 Å
Ca ×1 at 0.8060 0.7489 0.0550; neighbours 5 O at 2.14–2.47 Å
Ca ×1 at 0.2504 0.8849 0.1413; neighbours 6 O at 2.31–2.54 Å
Ca ×1 at 0.6136 0.8603 0.2457; neighbours 6 O at 2.35–2.49 Å
Ca ×1 at 0.1105 0.2476 0.8594; neighbours 6 O at 2.34–2.47 Å
Ca ×1 at 0.8826 0.6406 0.7537; neighbours 6 O at 2.35–2.49 Å
Ca ×1 at 0.6407 0.2499 0.3901; neighbours 6 O at 2.34–2.48 Å
Ca ×1 at 0.2572 0.3676 0.6158; neighbours 6 O at 2.35–2.49 Å
Al ×1 at 0.3751 0.2485 0.1249; neighbours 4 O at 1.73 Å
Al ×1 at 0.1258 0.7486 0.3743; neighbours 4 O at 1.74 Å
Al ×1 at 0.7506 0.8730 0.6232; neighbours 4 O at 1.74 Å
Al ×1 at 0.4630 0.4610 0.9641; neighbours 4 O at 1.72–1.77 Å
Al ×1 at 0.0022 0.0363 0.0011; neighbours 4 O at 1.72–1.78 Å
Al ×1 at 0.9990 0.5341 0.0000; neighbours 4 O at 1.73–1.78 Å
Al ×1 at 0.9660 0.9631 0.4615; neighbours 4 O at 1.73–1.78 Å
Al ×1 at 0.6254 0.3731 0.7506; neighbours 4 O at 1.74 Å
Al ×1 at 0.4998 0.9965 0.5348; neighbours 4 O at 1.73–1.78 Å
Al ×1 at 0.2493 0.6243 0.8750; neighbours 4 O at 1.73 Å
Al ×1 at 0.5364 0.4980 0.4982; neighbours 4 O at 1.72–1.78 Å
Al ×1 at 0.0386 0.5023 0.5026; neighbours 4 O at 1.73–1.78 Å
Al ×1 at 0.8772 0.1261 0.2513; neighbours 4 O at 1.73 Å
Al ×1 at 0.4998 0.0000 0.0368; neighbours 4 O at 1.72–1.77 Å
O ×1 at 0.7067 0.6813 0.5791; neighbours 2 Al at 1.74–1.77 Å, 2 Ca at 2.35–2.40 Å
O ×1 at 0.8717 0.4994 0.5066; neighbours 1 Al at 1.73 Å, 3 Ca at 2.40–2.43 Å
O ×1 at 0.5246 0.4033 0.3131; neighbours 2 Al at 1.73–1.78 Å, 2 Ca at 2.38–2.46 Å
O ×1 at 0.3628 0.4860 0.4866; neighbours 1 Al at 1.72 Å, 3 Ca at 2.33–2.46 Å
O ×1 at 0.0990 0.5833 0.3957; neighbours 2 Al at 1.74 Å, 1 Ca at 2.31 Å
O ×1 at 0.9853 0.7951 0.3982; neighbours 2 Al at 1.74 Å, 1 Ca at 2.31 Å
O ×1 at 0.5944 0.9054 0.6152; neighbours 2 Al at 1.74–1.76 Å, 2 Ca at 2.39–2.45 Å
O ×1 at 0.3118 0.9145 0.5140; neighbours 2 Al at 1.74 Å, 1 Ca at 2.31 Å
O ×1 at 0.9187 0.1240 0.1015; neighbours 2 Al at 1.74–1.77 Å, 2 Ca at 2.35–2.41 Å
O ×1 at 0.3819 0.2880 0.9761; neighbours 2 Al at 1.74–1.77 Å, 2 Ca at 2.38–2.47 Å
O ×1 at 0.5015 0.0103 0.8751; neighbours 1 Al at 1.72 Å, 3 Ca at 2.34–2.47 Å
O ×1 at 0.1869 0.2096 0.0916; neighbours 2 Al at 1.73–1.78 Å, 2 Ca at 2.38–2.47 Å
O ×1 at 0.1069 0.7006 0.1886; neighbours 2 Al at 1.74 Å, 1 Ca at 2.31 Å
O ×1 at 0.7955 0.8914 0.4801; neighbours 2 Al at 1.74–1.78 Å, 2 Ca at 2.35–2.56 Å
O ×1 at 0.9946 0.3628 0.9921; neighbours 1 Al at 1.73 Å, 3 Ca at 2.39–2.43 Å
O ×1 at 0.9089 0.0188 0.8128; neighbours 2 Al at 1.74–1.77 Å, 2 Ca at 2.34–2.49 Å
O ×1 at 0.4775 0.3747 0.7941; neighbours 2 Al at 1.74–1.77 Å, 2 Ca at 2.35–2.41 Å
O ×1 at 0.8137 0.5214 0.9071; neighbours 2 Al at 1.74–1.76 Å, 2 Ca at 2.39–2.45 Å
O ×1 at 0.5981 0.1849 0.7065; neighbours 2 Al at 1.74–1.78 Å, 2 Ca at 2.35–2.54 Å
O ×1 at 0.0143 0.8750 0.0020; neighbours 1 Al at 1.72 Å, 3 Ca at 2.32–2.46 Å
O ×1 at 0.6242 0.6249 0.1363; neighbours 1 Al at 1.72 Å, 3 Ca at 2.34–2.47 Å
O ×1 at 0.0886 0.6083 0.9017; neighbours 2 Al at 1.74–1.78 Å, 2 Ca at 2.36–2.54 Å
O ×1 at 0.8838 0.9765 0.2896; neighbours 2 Al at 1.73–1.76 Å, 2 Ca at 2.39–2.45 Å
O ×1 at 0.2917 0.4772 0.8863; neighbours 2 Al at 1.74–1.77 Å, 2 Ca at 2.34–2.49 Å
O ×1 at 0.4008 0.8152 0.0228; neighbours 2 Al at 1.74–1.77 Å, 2 Ca at 2.35–2.43 Å
O ×1 at 0.6133 0.4038 0.5921; neighbours 2 Al at 1.74–1.77 Å, 2 Ca at 2.34–2.49 Å
O ×1 at 0.1304 0.1334 0.6286; neighbours 1 Al at 1.73 Å, 3 Ca at 2.40–2.42 Å
O ×1 at 0.5069 0.0001 0.3711; neighbours 1 Al at 1.73 Å, 3 Ca at 2.40–2.42 Å
O ×1 at 0.2116 0.5930 0.6873; neighbours 2 Al at 1.73–1.76 Å, 2 Ca at 2.39–2.45 Å
O ×1 at 0.6321 0.7463 0.8662; neighbours 2 Ca at 2.14 Å
O ×1 at 0.0210 0.3134 0.4125; neighbours 2 Al at 1.74–1.78 Å, 2 Ca at 2.35–2.56 Å
O ×1 at 0.6876 0.0945 0.2080; neighbours 2 Al at 1.74–1.77 Å, 2 Ca at 2.34–2.49 Å
O ×1 at 0.4077 0.0927 0.1178; neighbours 2 Al at 1.73–1.77 Å, 2 Ca at 2.37–2.48 Å
Volume 851.2 Å³ per formula unit, formation energy −19509 kJ/mol

### Li3Mn4P8O28
Space group Pc (No. 7), 86 atoms in the conventional cell
Cell: a = 10.933 Å, b = 9.562 Å, c = 9.498 Å, β = 101.20 °
Li ×2 at 0.9755 0.1562 0.4084; neighbours 4 O at 1.82–1.98 Å
Li ×2 at 0.4509 0.8502 0.3282; neighbours 4 O at 1.77–2.06 Å
Li ×2 at 0.5476 0.5312 0.3934; neighbours 5 O at 1.82–2.17 Å
Mn ×2 at 0.6695 0.8216 0.2045; neighbours 6 O at 1.84–2.16 Å
Mn ×2 at 0.8267 0.5394 0.2519; neighbours 6 O at 1.89–2.54 Å
Mn ×2 at 0.1607 0.0226 0.2191; neighbours 6 O at 1.89–2.45 Å
Mn ×2 at 0.3386 0.3130 0.3015; neighbours 6 O at 1.86–2.33 Å
P ×2 at 0.7552 0.3088 0.0249; neighbours 4 O at 1.47–1.59 Å
P ×2 at 0.8755 0.0325 0.1146; neighbours 4 O at 1.46–1.59 Å
P ×2 at 0.2455 0.8242 0.0634; neighbours 4 O at 1.49–1.59 Å
P ×2 at 0.4272 0.6009 0.1340; neighbours 4 O at 1.50–1.61 Å
P ×2 at 0.5738 0.1110 0.3785; neighbours 4 O at 1.50–1.58 Å
P ×2 at 0.7616 0.3294 0.4275; neighbours 4 O at 1.48–1.58 Å
P ×2 at 0.1278 0.5335 0.3791; neighbours 4 O at 1.50–1.56 Å
P ×2 at 0.2422 0.8127 0.4715; neighbours 4 O at 1.47–1.61 Å
O ×2 at 0.6240 0.3421 0.0252; neighbours 1 P at 1.47 Å, 1 Li at 1.82 Å
O ×2 at 0.5649 0.8854 0.0365; neighbours 1 P at 1.52 Å, 1 Mn at 1.88 Å
O ×2 at 0.7372 0.6598 0.0813; neighbours 1 P at 1.54 Å, 2 Mn at 2.07–2.16 Å
O ×2 at 0.8515 0.4103 0.1099; neighbours 1 P at 1.54 Å, 1 Mn at 1.89 Å
O ×2 at 0.7824 0.1621 0.0978; neighbours 2 P at 1.57–1.59 Å
O ×2 at 0.8094 0.9257 0.1937; neighbours 1 P at 1.53 Å, 1 Mn at 1.84 Å
O ×2 at 0.9948 0.0852 0.2179; neighbours 1 P at 1.56 Å, 1 Mn at 1.91 Å, 1 Li at 1.98 Å
O ×2 at 0.0944 0.5117 0.0250; neighbours 1 P at 1.56 Å
O ×2 at 0.2942 0.6754 0.1256; neighbours 2 P at 1.59–1.61 Å
O ×2 at 0.1103 0.8409 0.0649; neighbours 1 P at 1.49 Å, 1 Li at 1.88 Å, 1 Mn at 2.27 Å
O ×2 at 0.2052 0.1910 0.1213; neighbours 1 P at 1.55 Å, 2 Mn at 1.97–2.33 Å
O ×2 at 0.4140 0.4640 0.2074; neighbours 1 P at 1.50 Å, 1 Mn at 1.96 Å, 1 Li at 2.16 Å
O ×2 at 0.3107 0.9318 0.1736; neighbours 1 P at 1.54 Å, 1 Mn at 1.98 Å, 1 Li at 2.06 Å
O ×2 at 0.5238 0.6936 0.2301; neighbours 1 P at 1.54 Å, 2 Li at 2.01–2.17 Å, 1 Mn at 2.06 Å
O ×2 at 0.4671 0.1903 0.2855; neighbours 1 P at 1.52 Å, 1 Mn at 1.86 Å
O ×2 at 0.6946 0.4480 0.3324; neighbours 1 P at 1.54 Å, 1 Mn at 1.97 Å, 1 Li at 1.98 Å
O ×2 at 0.5875 0.9648 0.3267; neighbours 1 P at 1.50 Å, 1 Li at 1.85 Å, 1 Mn at 2.10 Å
O ×2 at 0.7835 0.7031 0.3671; neighbours 1 P at 1.59 Å, 2 Mn at 2.02–2.12 Å
O ×2 at 0.6980 0.1891 0.3638; neighbours 2 P at 1.58 Å
O ×2 at 0.8933 0.3286 0.4102; neighbours 1 P at 1.48 Å, 1 Li at 1.88 Å, 1 Mn at 2.54 Å
O ×2 at 0.8966 0.0094 0.4733; neighbours 1 P at 1.46 Å, 1 Li at 1.82 Å
O ×2 at 0.0044 0.5867 0.2995; neighbours 1 P at 1.50 Å, 1 Mn at 1.96 Å
O ×2 at 0.1919 0.4195 0.3132; neighbours 1 P at 1.50 Å, 1 Mn at 1.92 Å
O ×2 at 0.2251 0.6549 0.4108; neighbours 2 P at 1.56–1.61 Å
O ×2 at 0.2764 0.1662 0.4131; neighbours 1 P at 1.53 Å, 2 Mn at 1.96–2.45 Å
O ×2 at 0.1462 0.9018 0.3728; neighbours 1 P at 1.52 Å, 1 Mn at 1.89 Å
O ×2 at 0.4474 0.4098 0.4830; neighbours 1 P at 1.50 Å, 1 Li at 1.91 Å, 1 Mn at 2.11 Å
O ×2 at 0.3740 0.8446 0.4760; neighbours 1 P at 1.47 Å, 1 Li at 1.77 Å
Volume 487.0 Å³ per formula unit, formation energy −9599 kJ/mol

### MnHC4N3O5
Space group I4_1/a (No. 88), 224 atoms in the conventional cell, origin choice 2
Cell: a = 11.592 Å, c = 16.775 Å
Mn ×16 at 0.9127 0.3378 0.4708; neighbours 4 O at 1.78–2.08 Å, 2 N at 2.03–2.18 Å
H ×16 at 0.4640 0.3959 0.4325; neighbours 1 N at 1.03 Å
C ×16 at 0.6962 0.3508 0.5664; neighbours 2 N at 1.32 Å, 1 C at 1.47 Å
C ×16 at 0.7935 0.3471 0.6231; neighbours 2 O at 1.25 Å, 1 C at 1.47 Å
C ×16 at 0.5000 0.3723 0.5489; neighbours 1 O at 1.21 Å, 2 N at 1.38 Å
C ×16 at 0.6406 0.3824 0.4384; neighbours 1 O at 1.22 Å, 2 N at 1.36–1.38 Å
N ×16 at 0.5928 0.3554 0.6003; neighbours 2 C at 1.33–1.39 Å, 1 Mn at 2.03 Å
N ×16 at 0.5324 0.3813 0.4700; neighbours 1 H at 1.03 Å, 2 C at 1.36–1.38 Å
N ×16 at 0.7282 0.3576 0.4912; neighbours 2 C at 1.32–1.38 Å, 1 Mn at 2.18 Å
O ×16 at 0.9302 0.6848 0.5284; neighbours 2 Mn at 1.78–1.84 Å
O ×16 at 0.7635 0.3424 0.6948; neighbours 1 C at 1.25 Å, 1 Mn at 2.08 Å
O ×16 at 0.8924 0.3547 0.5924; neighbours 1 C at 1.26 Å, 1 Mn at 2.06 Å
O ×16 at 0.4000 0.3795 0.5680; neighbours 1 C at 1.21 Å
O ×16 at 0.1566 0.9038 0.8680; neighbours 1 C at 1.22 Å
Volume 140.9 Å³ per formula unit, formation energy −942 kJ/mol

### Li9Mn7O16
Space group P1 (No. 1), 32 atoms in the conventional cell
Cell: a = 5.952 Å, b = 6.380 Å, c = 8.498 Å, α = 83.04 °, β = 70.13 °, γ = 67.56 °
Li ×1 at 0.7349 0.2442 0.7623; neighbours 6 O at 2.02–2.21 Å
Li ×1 at 0.2444 0.0033 0.5000; neighbours 6 O at 2.02–2.20 Å
Li ×1 at 0.2725 0.2405 0.7520; neighbours 6 O at 2.04–2.32 Å
Li ×1 at 0.7428 0.9995 0.5053; neighbours 6 O at 1.95–2.21 Å
Li ×1 at 0.7679 0.7361 0.2457; neighbours 5 O at 2.03–2.12 Å
Li ×1 at 0.2385 0.7695 0.2420; neighbours 5 O at 2.02–2.15 Å
Li ×1 at 0.2323 0.5130 0.9955; neighbours 5 O at 1.99–2.10 Å
Li ×1 at 0.7787 0.4834 0.9965; neighbours 5 O at 2.00–2.10 Å
Li ×1 at 0.4946 0.0034 0.9969; neighbours 6 O at 1.98–2.22 Å
Mn ×1 at 0.9992 0.9993 0.9994; neighbours 6 O at 1.89–1.94 Å, 1 Mn at 2.79 Å
Mn ×1 at 0.4932 0.7579 0.7527; neighbours 6 O at 1.86–2.24 Å
Mn ×1 at 0.0019 0.4989 0.5022; neighbours 6 O at 1.91–2.24 Å, 1 Mn at 2.80 Å
Mn ×1 at 0.5083 0.2434 0.2463; neighbours 6 O at 1.88–2.24 Å
Mn ×1 at 0.9811 0.7605 0.7527; neighbours 6 O at 1.91–2.32 Å, 2 Mn at 2.79 Å
Mn ×1 at 0.5035 0.4982 0.5020; neighbours 6 O at 1.90–2.22 Å
Mn ×1 at 0.0142 0.2438 0.2484; neighbours 6 O at 1.88–2.02 Å
O ×1 at 0.0984 0.9996 0.7636; neighbours 3 Mn at 1.89–2.24 Å, 3 Li at 2.11–2.13 Å
O ×1 at 0.6105 0.7418 0.5068; neighbours 3 Mn at 1.90–2.24 Å, 3 Li at 2.07–2.20 Å
O ×1 at 0.6120 0.9901 0.7493; neighbours 2 Mn at 1.86–2.13 Å, 4 Li at 1.95–2.04 Å
O ×1 at 0.1144 0.7394 0.5085; neighbours 3 Mn at 1.91–2.22 Å, 3 Li at 2.09–2.21 Å
O ×1 at 0.1148 0.4894 0.2576; neighbours 3 Mn at 1.90–2.24 Å, 3 Li at 2.09–2.15 Å
O ×1 at 0.6592 0.4649 0.2584; neighbours 3 Mn at 1.96–2.02 Å, 2 Li at 2.05–2.10 Å
O ×1 at 0.6622 0.2232 0.0128; neighbours 2 Mn at 1.88–1.94 Å, 3 Li at 2.00–2.05 Å
O ×1 at 0.1109 0.2411 0.0137; neighbours 2 Mn at 1.88–1.93 Å, 4 Li at 2.03–2.17 Å
O ×1 at 0.3886 0.5072 0.7406; neighbours 3 Mn at 1.91–2.32 Å, 3 Li at 2.04–2.15 Å
O ×1 at 0.8951 0.2558 0.4872; neighbours 3 Mn at 1.91–2.22 Å, 3 Li at 2.12–2.21 Å
O ×1 at 0.8835 0.5105 0.7424; neighbours 3 Mn at 1.91–2.23 Å, 3 Li at 2.04–2.32 Å
O ×1 at 0.3917 0.2586 0.4871; neighbours 3 Mn at 1.92–2.21 Å, 3 Li at 2.10–2.15 Å
O ×1 at 0.3396 0.0382 0.2495; neighbours 2 Mn at 1.88–1.92 Å, 3 Li at 2.02–2.04 Å
O ×1 at 0.8978 0.0044 0.2392; neighbours 3 Mn at 1.92–2.22 Å, 3 Li at 2.02–2.13 Å
O ×1 at 0.8827 0.7623 0.9929; neighbours 2 Mn at 1.90–1.92 Å, 4 Li at 2.03–2.22 Å
O ×1 at 0.3306 0.7786 0.9906; neighbours 2 Mn at 1.92 Å, 3 Li at 1.99–2.03 Å
Volume 280.5 Å³ per formula unit, formation energy −6733 kJ/mol